Relaxed crystal structures (calculated, machine-learned potential, ±0.03 eV per atom)

### BaEuBiSbO6
Space group P-1 (No. 2), 20 atoms in the conventional cell
Cell: a = 5.958 Å, b = 5.973 Å, c = 8.421 Å, α = 89.62 °, β = 89.45 °, γ = 89.83 °
Ba ×2 at 0.9962 0.9776 0.7497; neighbours 12 O at 2.67–3.61 Å
Eu ×2 at 0.5098 0.4682 0.7520; neighbours 8 O at 2.53–3.15 Å
Bi ×1 at 0.0000 0.5000 0.0000; neighbours 6 O at 2.30–2.34 Å
Bi ×1 at 0.5000 0.0000 0.5000; neighbours 6 O at 2.31–2.33 Å
Sb ×1 at 0.5000 0.0000 0.0000; neighbours 6 O at 1.99–2.00 Å
Sb ×1 at 0.0000 0.5000 0.5000; neighbours 6 O at 1.99–2.00 Å
O ×2 at 0.2355 0.8014 0.0272; neighbours 1 Sb at 1.99 Å, 1 Bi at 2.30 Å, 2 Ba at 2.67–2.94 Å, 1 Eu at 2.89 Å
O ×2 at 0.2581 0.2980 0.4494; neighbours 1 Sb at 2.00 Å, 1 Bi at 2.33 Å, 2 Eu at 2.58–3.15 Å, 2 Ba at 2.81–3.52 Å
O ×2 at 0.3121 0.2712 0.0459; neighbours 1 Sb at 2.00 Å, 1 Bi at 2.34 Å, 2 Eu at 2.55–2.97 Å, 2 Ba at 2.91–3.61 Å
O ×2 at 0.2051 0.7564 0.4617; neighbours 1 Sb at 1.99 Å, 1 Bi at 2.31 Å, 2 Ba at 2.67–3.03 Å, 1 Eu at 2.81 Å
O ×2 at 0.4395 0.0405 0.7699; neighbours 1 Sb at 1.99 Å, 1 Bi at 2.31 Å, 1 Eu at 2.59 Å, 2 Ba at 2.68–3.34 Å
O ×2 at 0.0882 0.4971 0.7289; neighbours 1 Sb at 2.00 Å, 1 Bi at 2.34 Å, 1 Eu at 2.53 Å, 2 Ba at 2.93–3.16 Å
Volume 149.8 Å³ per formula unit, formation energy -22.64 eV per formula unit

### BaEuBiSbO6
Space group F-43m (No. 216), 40 atoms in the conventional cell
Cell: a = 8.471 Å
Ba ×4 at 0.2500 0.2500 0.7500; neighbours 12 O at 3.00 Å
Eu ×4 at 0.2500 0.7500 0.7500; neighbours 12 O at 3.00 Å
Bi ×4 at 0.0000 0.0000 0.0000; neighbours 6 O at 2.26 Å
Sb ×4 at 0.0000 0.0000 0.5000; neighbours 6 O at 1.97 Å
O ×24 at 0.2672 0.0000 0.0000; neighbours 1 Sb at 1.97 Å, 1 Bi at 2.26 Å, 2 Eu at 3.00 Å, 2 Ba at 3.00 Å
Volume 152.0 Å³ per formula unit, formation energy -22.15 eV per formula unit

### BaSmEuBiO6
Space group F-43m (No. 216), 40 atoms in the conventional cell
Cell: a = 8.591 Å
Ba ×4 at 0.7500 0.7500 0.2500; neighbours 12 O at 3.04 Å
Sm ×4 at 0.0000 0.5000 0.0000; neighbours 6 O at 2.23 Å
Eu ×4 at 0.2500 0.7500 0.2500; neighbours 12 O at 3.04 Å
Bi ×4 at 0.0000 0.0000 0.0000; neighbours 6 O at 2.06 Å
O ×24 at 0.2599 0.5000 0.0000; neighbours 1 Bi at 2.06 Å, 1 Sm at 2.23 Å, 2 Eu at 3.04 Å, 2 Ba at 3.04 Å
Volume 158.5 Å³ per formula unit, formation energy -25.95 eV per formula unit

### BaSmEuBiO6
Space group P-1 (No. 2), 20 atoms in the conventional cell
Cell: a = 6.022 Å, b = 6.055 Å, c = 8.526 Å, α = 89.82 °, β = 89.68 °, γ = 89.79 °
Ba ×2 at 0.0056 0.0259 0.7502; neighbours 11 O at 2.68–3.63 Å
Sm ×1 at 0.5000 0.0000 0.0000; neighbours 6 O at 2.27–2.29 Å
Sm ×1 at 0.0000 0.5000 0.5000; neighbours 6 O at 2.26–2.30 Å
Eu ×2 at 0.4908 0.5334 0.7486; neighbours 8 O at 2.53–3.14 Å
Bi ×1 at 0.0000 0.5000 0.0000; neighbours 6 O at 2.09–2.10 Å
Bi ×1 at 0.5000 0.0000 0.5000; neighbours 6 O at 2.09–2.10 Å
O ×2 at 0.7922 0.2297 0.0369; neighbours 1 Bi at 2.09 Å, 1 Sm at 2.27 Å, 2 Ba at 2.68–3.02 Å, 1 Eu at 2.88 Å
O ×2 at 0.6962 0.7199 0.4510; neighbours 1 Bi at 2.10 Å, 1 Sm at 2.30 Å, 2 Eu at 2.56–3.03 Å, 1 Ba at 2.92 Å
O ×2 at 0.7271 0.7042 0.0517; neighbours 1 Bi at 2.10 Å, 1 Sm at 2.29 Å, 2 Eu at 2.58–3.14 Å, 2 Ba at 2.86–3.63 Å
O ×2 at 0.7739 0.2057 0.4689; neighbours 1 Bi at 2.09 Å, 1 Sm at 2.26 Å, 2 Ba at 2.68–2.98 Å, 1 Eu at 2.91 Å
O ×2 at 0.5668 0.9576 0.7386; neighbours 1 Bi at 2.09 Å, 1 Sm at 2.28 Å, 1 Eu at 2.61 Å, 2 Ba at 2.68–3.40 Å
O ×2 at 0.9098 0.4994 0.7620; neighbours 1 Bi at 2.10 Å, 1 Sm at 2.30 Å, 1 Eu at 2.53 Å, 2 Ba at 2.92–3.24 Å
Volume 155.4 Å³ per formula unit, formation energy -26.54 eV per formula unit